Crystal structure (computed, ±0.03 eV per atom)

K3Ag9Sb4S12
Space group I-4 (No. 82), 56 atoms in the conventional cell
Cell: a = 10.748 Å, c = 11.559 Å
K ×2 at 0.5000 0.0000 0.2500; neighbours 8 S at 3.27–3.44 Å
K ×4 at 0.0000 0.5000 0.0795; neighbours 8 S at 3.24–3.59 Å
Ag ×8 at 0.3226 0.6808 0.0800; neighbours 4 S at 2.50–3.01 Å
Ag ×8 at 0.6596 0.6658 0.5836; neighbours 3 S at 2.51–2.56 Å
Ag ×2 at 0.0000 0.0000 0.5000; neighbours 4 S at 2.78 Å
Sb ×8 at 0.8880 0.1261 0.2360; neighbours 3 S at 2.41–2.45 Å
S ×8 at 0.7694 0.0514 0.4026; neighbours 1 Sb at 2.45 Å, 3 Ag at 2.52–2.78 Å, 2 K at 3.44–3.59 Å
S ×8 at 0.5473 0.7544 0.4111; neighbours 1 Sb at 2.44 Å, 3 Ag at 2.51–3.01 Å, 2 K at 3.27–3.32 Å
S ×8 at 0.1602 0.3214 0.2511; neighbours 1 Sb at 2.41 Å, 2 Ag at 2.50–2.56 Å, 2 K at 3.24 Å
Volume 667.7 Å³ per formula unit, formation energy -12.64 eV per formula unit